Crystal structures of NdNi2As2 (calculated, ±0.8 kcal/mol)

1) I4/mmm, 81.5 Å³ per formula unit, relative energy 2.4 kcal/mol; a = 4.061 Å, c = 9.878 Å
   Nd (0.500, 0.500, 0.500): 10 As at 3.15–3.65 Å, 8 Ni at 3.20 Å, 4 Nd at 4.06 Å
   Ni (0.500, 0.000, 0.250): 4 As at 2.35 Å, 4 Ni at 2.87 Å, 4 Nd at 3.20 Å
   As (0.000, 0.000, 0.370): 4 Ni at 2.35 Å, 1 As at 2.58 Å, 5 Nd at 3.15–3.65 Å
2) P4/nmm, 81.5 Å³ per formula unit, relative energy 0.0 kcal/mol; a = 4.174 Å, c = 9.353 Å; origin choice 2
   Nd (0.250, 0.250, 0.751): 9 Ni at 3.13–3.45 Å, 9 As at 3.14–3.54 Å, 4 Nd at 4.17 Å
   Ni (0.250, 0.750, 0.000): 4 As at 2.42 Å, 4 Ni at 2.95 Å, 4 Nd at 3.13 Å
   Ni (0.250, 0.250, 0.382): 5 As at 2.36 Å, 5 Nd at 3.21–3.45 Å
   As (0.250, 0.250, 0.130): 5 Ni at 2.36–2.42 Å, 5 Nd at 3.15–3.54 Å
   As (0.250, 0.750, 0.500): 4 Ni at 2.36 Å, 4 Nd at 3.14 Å

Crystal structures of NdNi2Sb2 (±3 kJ/mol)

A) I4/mmm, 98.1 Å³ per formula unit, energy above the lowest 19.6 kJ/mol; a = 4.308 Å, c = 10.574 Å
   Nd (0.000, 0.000, 0.000): 10 Sb at 3.36–3.87 Å, 8 Ni at 3.41 Å, 4 Nd at 4.31 Å
   Ni (0.000, 0.500, 0.750): 4 Sb at 2.48 Å, 4 Ni at 3.05 Å, 4 Nd at 3.41 Å
   Sb (0.500, 0.500, 0.866): 4 Ni at 2.48 Å, 1 Sb at 2.84 Å, 5 Nd at 3.36–3.87 Å

B) P4/nmm, 96.9 Å³ per formula unit, energy above the lowest 0.0 kJ/mol; a = 4.428 Å, c = 9.883 Å; origin choice 2
   Nd (0.750, 0.750, 0.760): 9 Ni at 3.25–3.77 Å, 9 Sb at 3.33–3.63 Å, 4 Nd at 4.43 Å
   Ni (0.750, 0.750, 0.378): 5 Sb at 2.48–2.52 Å, 5 Nd at 3.41–3.77 Å
   Ni (0.250, 0.750, 0.000): 4 Sb at 2.55 Å, 4 Nd at 3.25 Å
   Sb (0.750, 0.750, 0.127): 5 Ni at 2.48–2.55 Å, 5 Nd at 3.33–3.63 Å
   Sb (0.250, 0.750, 0.500): 4 Ni at 2.52 Å, 4 Sb at 3.13 Å, 4 Nd at 3.39 Å